# Bond lengths by coordination number (calculated)

bond	neighbours	average length, median (Å)	average length, middle 80% (Å)	crystals	example
Bi(III)–Se	3	2.66	2.66–2.66	4	RbK2BiSe3
Bi(III)–Se	6	2.94	2.91–2.97	17	Sr4Bi6Se13

* * *

| bond | neighbours | average length, median (Å) | average length, middle 80% (Å) | crystals | example |
| --- | --- | --- | --- | --- | --- |
| Ag(II)–F | 4 | 2.07 | 1.91–2.10 | 9 | Li2AgF4 |
| Ag(II)–F | 5 | 2.19 | 2.17–2.20 | 4 | K3Ag2Zr4F23 |
| Ag(II)–F | 6 | 2.17 | 2.14–2.24 | 6 | NaAgZr2F11 |